## Crystal structures (computed, machine-learned potential, ±0.05 eV/atom)

### Nd9Ni24Sn49
Space group C2/m (No. 12), 164 atoms in the conventional cell
Cell: a = 16.745 Å, b = 11.853 Å, c = 16.748 Å, β = 90.02 °
Nd ×8 at 0.5000 0.7486 0.7506
Nd ×4 at 0.2500 0.2500 0.0000
Nd ×4 at 0.7500 0.2500 0.5000
Nd ×2 at 0.5000 0.5000 0.0000
Ni ×8 at 0.4194 0.6788 0.5799
Ni ×8 at 0.4195 0.1798 0.0812
Ni ×8 at 0.3399 0.6614 0.8398
Ni ×8 at 0.3395 0.1606 0.3397
Ni ×4 at 0.2409 0.0000 0.9214
Ni ×4 at 0.7407 0.0000 0.4190
Ni ×4 at 0.4194 0.0000 0.7408
Ni ×4 at 0.9210 0.0000 0.2407
Sn ×8 at 0.3769 0.8729 0.6236
Sn ×8 at 0.3706 0.3703 0.1290
Sn ×8 at 0.4350 0.7571 0.9355
Sn ×8 at 0.4367 0.2485 0.4362
Sn ×4 at 0.6865 0.0000 0.5595
Sn ×4 at 0.1944 0.0000 0.0647
Sn ×4 at 0.5595 0.0000 0.6862
Sn ×4 at 0.0649 0.0000 0.1949
Sn ×8 at 0.6847 0.8724 0.8142
Sn ×8 at 0.1849 0.8732 0.3161
Sn ×8 at 0.1861 0.1305 0.6859
Sn ×8 at 0.6865 0.1302 0.1868
Sn ×4 at 0.1296 0.0000 0.5014
Sn ×4 at 0.6280 0.0000 0.0016
Sn ×4 at 0.0021 0.0000 0.6275
Sn ×4 at 0.5010 0.0000 0.1301
Sn ×2 at 0.5000 0.0000 0.5000
Volume 1662.1 Å³ per formula unit, formation energy -0.435 eV/atom

### EuAgGe
Space group C2/m (No. 12), 12 atoms in the conventional cell
Cell: a = 10.703 Å, b = 4.660 Å, c = 7.624 Å, β = 134.03 °
Eu ×4 at 0.5445 0.0000 0.8009
Ag ×4 at 0.6741 0.5000 0.2365
Ge ×4 at 0.8449 0.0000 0.3962
Volume 68.4 Å³ per formula unit, formation energy -0.472 eV/atom

### PbO2
Space group Pnma (No. 62), 12 atoms in the conventional cell
Cell: a = 5.355 Å, b = 3.693 Å, c = 7.409 Å
Pb ×4 at 0.7675 0.2500 0.0913
O ×4 at 0.8817 0.2500 0.3877
O ×4 at 0.4835 0.7500 0.3635
Volume 36.6 Å³ per formula unit, formation energy -0.816 eV/atom

---

## Crystal structure (±6 kJ/mol per atom)

ThNi2P2
Space group P4/nmm (No. 129), 10 atoms in the conventional cell, origin choice 2
Cell: a = 4.080 Å, c = 9.012 Å
Th ×2 at 0.2500 0.2500 0.7517; neighbours 9 Ni at 3.03–3.28 Å, 9 P at 3.05–3.41 Å, 4 Th at 4.08 Å
Ni ×2 at 0.2500 0.2500 0.3874; neighbours 5 P at 2.28–2.32 Å, 5 Th at 3.15–3.28 Å
Ni ×2 at 0.7500 0.2500 0.0000; neighbours 4 P at 2.35 Å, 4 Ni at 2.89 Å, 4 Th at 3.03 Å
P ×2 at 0.7500 0.7500 0.8705; neighbours 5 Ni at 2.32–2.35 Å, 5 Th at 3.08–3.41 Å
P ×2 at 0.2500 0.7500 0.5000; neighbours 4 Ni at 2.28 Å, 4 Th at 3.05 Å
Volume 75.0 Å³ per formula unit, formation energy -527 kJ/mol
Same arrangement of atoms: LaNi2Sn2, SmPt2Si2, LaPd2Al2, SrAu2Ga2